Relaxed crystal structures (computed, from a machine-learned potential, ±0.7 kcal/mol per atom)

### Li4CoMn5O12
Space group P1 (No. 1), 22 atoms in the conventional cell
Cell: a = 4.954 Å, b = 4.998 Å, c = 10.045 Å, α = 79.97 °, β = 83.82 °, γ = 60.63 °
Li ×1 at 0.6568 0.7698 0.7445; neighbours 6 O at 2.01–2.28 Å
Li ×1 at 0.6587 0.5768 0.2549; neighbours 6 O at 2.10–2.25 Å
Li ×1 at 0.3453 0.4038 0.7454; neighbours 6 O at 2.00–2.32 Å
Li ×1 at 0.3368 0.2451 0.2561; neighbours 6 O at 2.01–2.21 Å
Mn ×1 at 0.3131 0.8467 0.4993; neighbours 6 O at 1.89–2.13 Å
Mn ×1 at 0.3381 0.3324 0.0006; neighbours 6 O at 1.91 Å
Mn ×1 at 0.6721 0.6667 0.0001; neighbours 6 O at 1.91 Å
Mn ×1 at 0.6510 0.1699 0.4998; neighbours 6 O at 1.83–1.95 Å
Mn ×1 at 0.9910 0.5001 0.4989; neighbours 6 O at 1.90–2.14 Å
Co ×1 at 0.0051 0.9993 0.0005; neighbours 6 O at 2.09–2.11 Å
O ×1 at 0.3631 0.9640 0.1071; neighbours 2 Mn at 1.92 Å, 1 Co at 2.09 Å, 2 Li at 2.18 Å
O ×1 at 0.3736 0.6700 0.8936; neighbours 2 Mn at 1.91 Å, 2 Li at 2.11–2.22 Å, 1 Co at 2.11 Å
O ×1 at 0.6244 0.9024 0.3928; neighbours 3 Mn at 1.89–2.14 Å, 2 Li at 2.01–2.25 Å
O ×1 at 0.3443 0.5009 0.3916; neighbours 3 Mn at 1.87–2.13 Å, 2 Li at 2.04–2.10 Å
O ×1 at 0.6440 0.4726 0.5999; neighbours 3 Mn at 1.94–1.97 Å, 2 Li at 2.07–2.28 Å
O ×1 at 0.9813 0.8005 0.5985; neighbours 3 Mn at 1.92–1.95 Å, 2 Li at 2.10–2.32 Å
O ×1 at 0.3613 0.1308 0.6180; neighbours 3 Mn at 1.83–2.14 Å, 2 Li at 2.00 Å
O ×1 at 0.6365 0.3293 0.1068; neighbours 2 Mn at 1.91 Å, 1 Co at 2.11 Å, 2 Li at 2.13 Å
O ×1 at 0.0001 0.6006 0.1073; neighbours 2 Mn at 1.91 Å, 1 Co at 2.10 Å, 2 Li at 2.16–2.21 Å
O ×1 at 0.6470 0.0346 0.8942; neighbours 2 Mn at 1.91 Å, 1 Co at 2.09 Å, 2 Li at 2.15 Å
O ×1 at 0.0097 0.3982 0.8937; neighbours 2 Mn at 1.91 Å, 1 Co at 2.10 Å, 2 Li at 2.12–2.27 Å
O ×1 at 0.9849 0.2166 0.3963; neighbours 3 Mn at 1.90–1.97 Å, 2 Li at 2.15–2.16 Å
Volume 213.4 Å³ per formula unit, formation energy -1005 kcal/mol

### Li2VP2O8
Space group Cc (No. 9), 52 atoms in the conventional cell
Cell: a = 8.802 Å, b = 4.536 Å, c = 14.380 Å, β = 95.86 °
Li ×4 at 0.5357 0.3610 0.2085; neighbours 4 O at 1.89–2.14 Å
Li ×4 at 0.8379 0.4761 0.3293; neighbours 4 O at 1.85–2.36 Å
V ×4 at 0.9926 0.9581 0.0057; neighbours 6 O at 1.78–2.07 Å
P ×4 at 0.6570 0.0257 0.3950; neighbours 4 O at 1.50–1.57 Å
P ×4 at 0.8347 0.5676 0.6166; neighbours 4 O at 1.50–1.56 Å
O ×4 at 0.6060 0.7540 0.9704; neighbours 1 P at 1.57 Å, 1 V at 1.78 Å
O ×4 at 0.9396 0.1602 0.1166; neighbours 1 P at 1.54 Å, 1 V at 1.94 Å, 1 Li at 2.02 Å
O ×4 at 0.6672 0.7975 0.8080; neighbours 1 P at 1.50 Å, 2 Li at 1.89–1.95 Å
O ×4 at 0.8844 0.3620 0.5379; neighbours 1 P at 1.56 Å, 1 V at 1.82 Å
O ×4 at 0.8113 0.8847 0.4284; neighbours 1 P at 1.53 Å, 1 V at 1.98 Å, 1 Li at 2.36 Å
O ×4 at 0.5335 0.2150 0.8886; neighbours 1 P at 1.54 Å, 1 Li at 2.04 Å, 1 V at 2.07 Å
O ×4 at 0.6690 0.3320 0.0928; neighbours 1 P at 1.53 Å, 1 V at 1.98 Å, 1 Li at 2.14 Å
O ×4 at 0.8607 0.5931 0.2080; neighbours 1 P at 1.50 Å, 2 Li at 1.85–1.96 Å
Volume 142.8 Å³ per formula unit, formation energy -763 kcal/mol

### Cs2LiBiI6
Space group Fm-3m (No. 225), 40 atoms in the conventional cell
Cell: a = 11.862 Å
Cs ×8 at 0.7500 0.7500 0.2500; neighbours 12 I at 4.19 Å
Li ×4 at 0.0000 0.0000 0.0000; neighbours 6 I at 2.90 Å
Bi ×4 at 0.5000 0.0000 0.0000; neighbours 6 I at 3.03 Å
I ×24 at 0.7554 0.5000 0.5000; neighbours 1 Li at 2.90 Å, 1 Bi at 3.03 Å, 4 Cs at 4.19 Å
Volume 417.2 Å³ per formula unit, formation energy -268 kcal/mol
Same arrangement of atoms: LaEu2NbO6, Cs2NaYI6, Ba2CePtO6, Cs2YAuBr6

### Na2W2O5
Space group Cm (No. 8), 36 atoms in the conventional cell
Cell: a = 7.734 Å, b = 15.091 Å, c = 5.469 Å, β = 134.27 °
Na ×4 at 0.7438 0.6304 0.4528; neighbours 9 O at 2.40–2.96 Å
Na ×4 at 0.2494 0.3546 0.5236; neighbours 8 O at 2.23–2.96 Å
W ×4 at 0.2539 0.7491 0.9968; neighbours 6 O at 1.93–2.00 Å
W ×2 at 0.1937 0.5000 0.0689; neighbours 4 O at 1.92–2.04 Å, 1 W at 2.43 Å
W ×2 at 0.8270 0.5000 0.9517; neighbours 4 O at 1.88–2.10 Å, 1 W at 2.43 Å
O ×4 at 0.5035 0.2575 0.4967; neighbours 2 W at 1.96 Å, 4 Na at 2.47–2.66 Å
O ×4 at 0.5070 0.2625 0.0000; neighbours 2 W at 1.93–1.95 Å, 4 Na at 2.33–2.93 Å
O ×4 at 0.2107 0.6172 0.9521; neighbours 2 W at 1.92–2.00 Å, 4 Na at 2.60–2.96 Å
O ×4 at 0.8035 0.3777 0.0261; neighbours 2 W at 1.93–1.96 Å, 3 Na at 2.51–2.84 Å
O ×2 at 0.5584 0.5000 0.4767; neighbours 2 W at 1.88–2.04 Å, 2 Na at 2.49 Å
O ×2 at 0.1917 0.5000 0.4189; neighbours 2 W at 1.92–2.10 Å, 2 Na at 2.23 Å
Volume 114.3 Å³ per formula unit, formation energy -392 kcal/mol

### CaZrS3
Space group Pnma (No. 62), 20 atoms in the conventional cell
Cell: a = 7.011 Å, b = 9.553 Å, c = 6.504 Å
Ca ×4 at 0.0932 0.2500 0.0332; neighbours 8 S at 2.80–3.37 Å
Zr ×4 at 0.0000 0.0000 0.5000; neighbours 6 S at 2.54–2.55 Å
S ×8 at 0.1891 0.5633 0.8189; neighbours 2 Zr at 2.54–2.55 Å, 3 Ca at 2.83–3.37 Å
S ×4 at 0.9656 0.2500 0.6258; neighbours 2 Zr at 2.54 Å, 2 Ca at 2.80 Å
Volume 108.9 Å³ per formula unit, formation energy -231 kcal/mol

### K4MgMn4O8
Space group C2 (No. 5), 34 atoms in the conventional cell
Cell: a = 9.113 Å, b = 9.103 Å, c = 7.556 Å, β = 127.06 °
K ×4 at 0.4590 0.5014 0.1665; neighbours 5 O at 2.48–2.87 Å
K ×4 at 0.2612 0.7422 0.2537; neighbours 6 O at 2.59–3.45 Å
Mg ×2 at 0.5000 0.8678 0.0000; neighbours 4 O at 1.95–2.01 Å
Mn ×4 at 0.8023 0.7507 0.3349; neighbours 5 O at 1.94–2.10 Å
Mn ×4 at 0.9387 0.5060 0.6407; neighbours 5 O at 2.05–2.27 Å
O ×4 at 0.4422 0.7672 0.7280; neighbours 2 Mn at 1.98–2.27 Å, 1 Mg at 2.01 Å, 3 K at 2.54–2.91 Å
O ×4 at 0.7312 0.9591 0.2401; neighbours 1 Mg at 1.95 Å, 2 Mn at 1.99–2.25 Å, 2 K at 2.48–2.59 Å
O ×4 at 0.0061 0.7401 0.3178; neighbours 3 Mn at 1.94–2.17 Å, 3 K at 2.56–3.45 Å
O ×4 at 0.2021 0.5344 0.6937; neighbours 3 Mn at 1.98–2.20 Å, 3 K at 2.61–2.87 Å
Volume 250.1 Å³ per formula unit, formation energy -730 kcal/mol

### Sr2NiSe3O9
Space group P-1 (No. 2), 30 atoms in the conventional cell
Cell: a = 7.249 Å, b = 7.555 Å, c = 8.662 Å, α = 102.99 °, β = 105.50 °, γ = 95.21 °
Sr ×2 at 0.7450 0.0853 0.8904; neighbours 9 O at 2.48–3.34 Å
Sr ×2 at 0.8747 0.5172 0.6951; neighbours 9 O at 2.51–3.34 Å
Ni ×2 at 0.5952 0.3341 0.2538; neighbours 6 O at 2.02–2.21 Å
Se ×2 at 0.5959 0.7882 0.4542; neighbours 3 O at 1.67–1.70 Å
Se ×2 at 0.8637 0.0825 0.2970; neighbours 3 O at 1.69–1.71 Å
Se ×2 at 0.7312 0.6377 0.0883; neighbours 3 O at 1.68–1.72 Å
O ×2 at 0.8646 0.3014 0.4035; neighbours 1 Se at 1.70 Å, 1 Ni at 2.11 Å, 2 Sr at 2.66 Å
O ×2 at 0.0099 0.1243 0.1823; neighbours 1 Se at 1.69 Å, 3 Sr at 2.59–2.67 Å
O ×2 at 0.9719 0.7082 0.1489; neighbours 1 Se at 1.68 Å, 2 Sr at 2.56–2.61 Å
O ×2 at 0.6434 0.0526 0.1519; neighbours 1 Se at 1.71 Å, 1 Ni at 2.21 Å, 2 Sr at 2.62–2.81 Å
O ×2 at 0.5636 0.8146 0.6429; neighbours 1 Se at 1.68 Å, 1 Ni at 2.04 Å, 2 Sr at 2.56–3.34 Å
O ×2 at 0.6725 0.6405 0.8862; neighbours 1 Se at 1.69 Å, 1 Ni at 2.05 Å, 2 Sr at 2.57–3.34 Å
O ×2 at 0.7295 0.4106 0.0890; neighbours 1 Se at 1.72 Å, 1 Ni at 2.08 Å, 2 Sr at 2.70–2.90 Å
O ×2 at 0.3330 0.4215 0.5737; neighbours 1 Se at 1.70 Å, 1 Ni at 2.02 Å, 1 Sr at 2.58 Å
O ×2 at 0.6294 0.2499 0.6739; neighbours 1 Se at 1.67 Å, 2 Sr at 2.48–2.51 Å
Volume 219.8 Å³ per formula unit, formation energy -631 kcal/mol

### Na3V3O8
Space group P-1 (No. 2), 28 atoms in the conventional cell
Cell: a = 5.438 Å, b = 8.606 Å, c = 8.811 Å, α = 65.78 °, β = 73.02 °, γ = 72.52 °
Na ×2 at 0.3470 0.2614 0.2137; neighbours 7 O at 2.34–3.04 Å
Na ×2 at 0.5862 0.5513 0.2669; neighbours 7 O at 2.25–2.89 Å
Na ×2 at 0.0631 0.0544 0.7565; neighbours 7 O at 2.24–3.01 Å
V ×1 at 0.0000 0.5000 0.5000; neighbours 6 O at 1.95–2.04 Å
V ×1 at 0.5000 0.0000 0.0000; neighbours 6 O at 1.98–2.03 Å
V ×2 at 0.4003 0.8126 0.4431; neighbours 4 O at 1.65–1.75 Å
V ×2 at 0.8959 0.3135 0.9428; neighbours 4 O at 1.65–1.75 Å
O ×2 at 0.7467 0.4042 0.0871; neighbours 1 V at 1.65 Å, 3 Na at 2.25–3.04 Å
O ×2 at 0.2882 0.8903 0.5985; neighbours 1 V at 1.65 Å, 2 Na at 2.24–2.64 Å
O ×2 at 0.7293 0.7114 0.4400; neighbours 2 V at 1.74–1.95 Å, 2 Na at 2.39–2.81 Å
O ×2 at 0.2261 0.2172 0.9519; neighbours 2 V at 1.75–1.98 Å, 2 Na at 2.38–2.77 Å
O ×2 at 0.3722 0.9740 0.2436; neighbours 2 V at 1.75–1.99 Å, 3 Na at 2.34–3.01 Å
O ×2 at 0.8678 0.4731 0.7435; neighbours 2 V at 1.74–1.99 Å, 3 Na at 2.36–2.89 Å
O ×2 at 0.2535 0.8517 0.0223; neighbours 2 V at 1.72–2.03 Å, 3 Na at 2.43–2.78 Å
O ×2 at 0.7561 0.3477 0.5260; neighbours 2 V at 1.72–2.04 Å, 3 Na at 2.43–2.92 Å
Volume 176.0 Å³ per formula unit, formation energy -777 kcal/mol